Relaxed crystal structures (calculated, ±0.05 eV/atom)

Nb2Ni5Te6
Space group P-1 (No. 2), 26 atoms in the conventional cell
Cell: a = 7.474 Å, b = 8.263 Å, c = 10.565 Å, α = 67.69 °, β = 69.63 °, γ = 63.42 °
Nb ×2 at 0.6231 0.2081 0.7972
Nb ×2 at 0.1207 0.2147 0.7910
Ni ×2 at 0.1194 0.5964 0.4125
Ni ×2 at 0.6211 0.6017 0.4114
Ni ×2 at 0.0659 0.0442 0.0711
Ni ×2 at 0.5699 0.0455 0.0716
Ni ×2 at 0.2670 0.2172 0.4947
Te ×2 at 0.0034 0.5888 0.6724
Te ×2 at 0.4936 0.5807 0.6708
Te ×2 at 0.9809 0.9620 0.3403
Te ×2 at 0.4689 0.9669 0.3396
Te ×2 at 0.2610 0.7165 0.0050
Te ×2 at 0.7631 0.7216 0.0020
Volume 263.5 Å³ per formula unit, formation energy −0.431 eV/atom

TiNb3Ni12
Space group Pmm2 (No. 25), 16 atoms in the conventional cell
Cell: a = 4.197 Å, b = 10.173 Å, c = 4.517 Å
Ti ×1 at 0.5000 0.5000 0.3489
Nb ×1 at 0.5000 0.0000 0.3477
Nb ×2 at 0.0000 0.2510 0.6523
Ni ×2 at 0.5000 0.6226 0.8408
Ni ×2 at 0.5000 0.1250 0.8404
Ni ×2 at 0.0000 0.1260 0.1596
Ni ×2 at 0.0000 0.6242 0.1601
Ni ×1 at 0.0000 0.5000 0.6819
Ni ×1 at 0.0000 0.0000 0.6829
Ni ×2 at 0.5000 0.2514 0.3160
Volume 192.9 Å³ per formula unit, formation energy −0.332 eV/atom

Ti2NbNi9
Space group P-6m2 (No. 187), 48 atoms in the conventional cell
Cell: a = 5.107 Å, c = 25.150 Å
Ti ×2 at 0.0000 0.0000 0.6657
Ti ×2 at 0.6667 0.3333 0.9164
Ti ×2 at 0.6667 0.3333 0.5835
Ti ×2 at 0.6667 0.3333 0.2510
Nb ×2 at 0.3333 0.6667 0.8312
Nb ×1 at 0.3333 0.6667 0.5000
Nb ×1 at 0.0000 0.0000 0.0000
Ni ×6 at 0.8377 0.1623 0.8329
Ni ×3 at 0.8380 0.1620 0.5000
Ni ×3 at 0.4957 0.5043 0.0000
Ni ×6 at 0.4955 0.5045 0.6663
Ni ×6 at 0.6660 0.8330 0.9162
Ni ×6 at 0.6674 0.8337 0.5836
Ni ×6 at 0.6684 0.8342 0.2513
Volume 142.0 Å³ per formula unit, formation energy −0.383 eV/atom